# Relaxed crystal structures (computed, ±0.05 eV per atom)

KSi5N7
Space group Pna2_1 (No. 33), 104 atoms in the conventional cell
Cell: a = 11.592 Å, b = 21.045 Å, c = 4.895 Å
K ×4 at 0.2797 0.4881 0.4379; neighbours 10 N at 2.55–3.58 Å
K ×4 at 0.6473 0.3014 0.4433; neighbours 12 N at 2.69–3.50 Å
Si ×4 at 0.1558 0.3483 0.7346; neighbours 4 N at 1.73–1.74 Å, 2 Si at 2.43–2.47 Å
Si ×4 at 0.6548 0.1520 0.2303; neighbours 4 N at 1.72 Å, 2 Si at 2.43–2.47 Å
Si ×4 at 0.3591 0.2770 0.9683; neighbours 4 N at 1.71–1.74 Å
Si ×4 at 0.9200 0.3009 0.4686; neighbours 4 N at 1.72–1.75 Å
Si ×4 at 0.5586 0.4676 0.4597; neighbours 4 N at 1.67–1.81 Å
Si ×4 at 0.0060 0.5436 0.4625; neighbours 4 N at 1.72–1.75 Å
Si ×4 at 0.1963 0.6387 0.4518; neighbours 4 N at 1.63–1.77 Å
Si ×4 at 0.1665 0.5649 0.9502; neighbours 4 N at 1.66–1.80 Å
Si ×4 at 0.4689 0.6088 0.4589; neighbours 4 N at 1.65–1.78 Å
Si ×4 at 0.3987 0.3474 0.4703; neighbours 4 N at 1.71–1.78 Å
N ×4 at 0.2539 0.3682 0.4794; neighbours 3 Si at 1.73 Å, 1 K at 2.55 Å
N ×4 at 0.2145 0.2995 0.9829; neighbours 3 Si at 1.73–1.74 Å, 2 K at 3.19–3.48 Å
N ×4 at 0.4942 0.5347 0.2992; neighbours 3 Si at 1.77 Å, 2 K at 2.76–3.20 Å
N ×4 at 0.8993 0.6018 0.4851; neighbours 3 Si at 1.72–1.74 Å, 1 K at 3.58 Å
N ×4 at 0.4366 0.3354 0.8039; neighbours 3 Si at 1.71–1.78 Å, 1 K at 3.10 Å
N ×4 at 0.8663 0.2935 0.7959; neighbours 3 Si at 1.71–1.77 Å, 1 K at 3.07 Å
N ×4 at 0.8486 0.3596 0.2928; neighbours 3 Si at 1.72–1.78 Å, 1 K at 2.74 Å
N ×4 at 0.5633 0.1787 0.4839; neighbours 3 Si at 1.72 Å, 1 K at 2.77 Å
N ×4 at 0.0531 0.5204 0.7875; neighbours 3 Si at 1.74–1.80 Å, 1 K at 3.21 Å
N ×4 at 0.8784 0.4243 0.7896; neighbours 3 Si at 1.72–1.77 Å, 1 K at 2.70 Å
N ×4 at 0.4868 0.4005 0.3026; neighbours 3 Si at 1.72–1.81 Å, 2 K at 2.88–3.10 Å
N ×4 at 0.3366 0.6357 0.4203; neighbours 2 Si at 1.63 Å, 3 K at 2.69–3.18 Å
N ×4 at 0.2984 0.5350 0.9267; neighbours 2 Si at 1.66 Å, 3 K at 2.60–3.50 Å
N ×4 at 0.4049 0.2726 0.3037; neighbours 3 Si at 1.73–1.78 Å, 2 K at 2.95–3.44 Å
Volume 149.3 Å³ per formula unit, formation energy -15.03 eV per formula unit

---

Li3V6O13
Space group Cm (No. 8), 44 atoms in the conventional cell
Cell: a = 11.701 Å, b = 3.909 Å, c = 10.143 Å, β = 100.56 °
Li ×2 at 0.0018 0.0000 0.9987; neighbours 4 O at 1.96–2.03 Å
Li ×2 at 0.0672 0.0000 0.4120; neighbours 5 O at 1.95–2.03 Å
Li ×2 at 0.4305 0.5000 0.5881; neighbours 5 O at 1.95–2.03 Å
V ×2 at 0.2200 0.5000 0.3639; neighbours 6 O at 1.64–2.31 Å, 2 V at 2.87 Å
V ×2 at 0.2779 0.0000 0.6362; neighbours 6 O at 1.64–2.31 Å, 2 V at 2.87 Å
V ×2 at 0.3999 0.0000 0.3653; neighbours 6 O at 1.65–2.19 Å, 2 V at 2.87 Å
V ×2 at 0.0980 0.5000 0.6350; neighbours 6 O at 1.65–2.20 Å, 2 V at 2.87 Å
V ×2 at 0.3453 0.0000 0.0016; neighbours 6 O at 1.79–2.01 Å
V ×2 at 0.1622 0.5000 0.9987; neighbours 6 O at 1.92–2.01 Å
O ×2 at 0.0678 0.5000 0.4148; neighbours 3 V at 1.94–2.20 Å, 2 Li at 1.95 Å
O ×2 at 0.4300 0.0000 0.5852; neighbours 3 V at 1.94–2.19 Å, 2 Li at 1.95 Å
O ×2 at 0.1857 0.5000 0.1996; neighbours 2 V at 1.64–2.01 Å
O ×2 at 0.3315 0.5000 0.9999; neighbours 3 V at 1.96–1.98 Å, 1 Li at 2.00 Å
O ×2 at 0.1752 0.0000 0.0001; neighbours 3 V at 1.96–1.99 Å, 1 Li at 2.03 Å
O ×2 at 0.1064 0.0000 0.6073; neighbours 2 Li at 1.95–2.03 Å, 3 V at 1.97 Å
O ×2 at 0.3915 0.5000 0.3930; neighbours 2 Li at 1.95–2.03 Å, 3 V at 1.97 Å
O ×2 at 0.2597 0.5000 0.5954; neighbours 4 V at 2.00–2.31 Å, 1 Li at 2.01 Å
O ×2 at 0.2383 0.0000 0.4046; neighbours 4 V at 2.00–2.31 Å, 1 Li at 2.02 Å
O ×2 at 0.4980 0.0000 0.9999; neighbours 2 V at 1.79–1.92 Å, 2 Li at 1.96 Å
O ×2 at 0.1219 0.5000 0.8008; neighbours 2 V at 1.65–1.98 Å
O ×2 at 0.3777 0.0000 0.1995; neighbours 2 V at 1.65–1.97 Å
O ×2 at 0.3137 0.0000 0.8002; neighbours 2 V at 1.64–2.01 Å
Volume 228.1 Å³ per formula unit, formation energy -54.28 eV per formula unit

---

Sr3AlN3
Space group P6_3/m (No. 176), 14 atoms in the conventional cell
Cell: a = 7.569 Å, c = 5.348 Å
Sr ×6 at 0.9258 0.6416 0.2500; neighbours 5 N at 2.53–2.76 Å
Al ×2 at 0.6667 0.3333 0.7500; neighbours 3 N at 1.85 Å
N ×6 at 0.8953 0.5900 0.7500; neighbours 1 Al at 1.85 Å, 5 Sr at 2.53–2.76 Å
Volume 132.7 Å³ per formula unit, formation energy -6.43 eV per formula unit

### VMoSi4
Space group P2 (No. 3), 18 atoms in the conventional cell
Cell: a = 4.579 Å, b = 12.840 Å, c = 4.584 Å, β = 119.93 °
V ×1 at 0.5000 0.7499 0.5000
V ×1 at 0.0000 0.4181 0.0000
V ×1 at 0.0000 0.9152 0.0000
Si ×2 at 0.3352 0.0803 0.1623
Si ×2 at 0.3341 0.5844 0.1640
Si ×2 at 0.8282 0.2520 0.1620
Si ×2 at 0.8225 0.7518 0.1580
Si ×2 at 0.3413 0.4178 0.6797
Si ×2 at 0.3397 0.9138 0.6760
Mo ×1 at 0.0000 0.0821 0.5000
Mo ×1 at 0.0000 0.5846 0.5000
Mo ×1 at 0.5000 0.2501 0.5000
Volume 77.9 Å³ per formula unit, formation energy -2.61 eV per formula unit

### Na8CaSi4Ge3P2O24
Space group P1 (No. 1), 126 atoms in the conventional cell
Cell: a = 8.720 Å, b = 8.729 Å, c = 21.362 Å, α = 89.44 °, β = 89.67 °, γ = 60.65 °
Na: neighbours 6 to 9 O at 2.21–3.05 Å
Ca: neighbours 6 O at 2.14–2.41 Å
Si: neighbours 4 O at 1.56–1.67 Å
Ge: neighbours 5 to 6 O at 1.76–2.13 Å
P: neighbours 4 O at 1.49–1.58 Å
O: neighbours 0 to 1 P at 1.49–1.58 Å, 0 to 1 Ca at 2.14–2.41 Å, 1 to 4 Na at 2.21–3.05 Å, 0 to 1 Ge at 1.76–2.13 Å, 0 to 1 Si at 1.56–1.67 Å
Volume 472.4 Å³ per formula unit, formation energy -107.21 eV per formula unit

### LaZr9O20
Space group P-1 (No. 2), 30 atoms in the conventional cell
Cell: a = 6.354 Å, b = 7.239 Å, c = 8.122 Å, α = 103.02 °, β = 97.69 °, γ = 107.25 °
La ×1 at 0.0000 0.5000 0.0000
Zr ×2 at 0.7830 0.6037 0.6026
Zr ×2 at 0.5993 0.1983 0.1950
Zr ×2 at 0.8077 0.0965 0.6014
Zr ×2 at 0.6018 0.7050 0.1989
Zr ×1 at 0.0000 0.0000 0.0000
O ×2 at 0.6421 0.9255 0.0461
O ×2 at 0.4540 0.5272 0.6501
O ×2 at 0.7205 0.3449 0.7304
O ×2 at 0.2670 0.1149 0.2495
O ×2 at 0.6308 0.4218 0.0558
O ×2 at 0.5918 0.0021 0.3597
O ×2 at 0.0408 0.7410 0.8355
O ×2 at 0.8682 0.3582 0.4588
O ×2 at 0.1413 0.1802 0.5401
O ×2 at 0.0614 0.2041 0.8402
Volume 339.4 Å³ per formula unit, formation energy -109.28 eV per formula unit